Crystal structures (calculated, from a machine-learned potential, ±5 kJ/mol per atom)

### Ta5Al3
Space group C2/c (No. 15), 32 atoms in the conventional cell
Cell: a = 13.268 Å, b = 7.733 Å, c = 5.306 Å, β = 92.27 °
Ta ×8 at 0.8298 0.5197 0.4994; neighbours 9 Ta at 2.67–4.15 Å, 6 Al at 2.69–2.73 Å
Ta ×8 at 0.6152 0.6146 0.7048; neighbours 5 Al at 2.69–2.99 Å, 11 Ta at 2.96–4.08 Å
Ta ×4 at 0.0000 0.7624 0.7500; neighbours 5 Al at 2.67–2.94 Å, 10 Ta at 2.96–3.46 Å
Al ×8 at 0.8011 0.7978 0.7944; neighbours 9 Ta at 2.67–2.99 Å, 1 Al at 2.72 Å
Al ×4 at 0.0000 0.4018 0.7500; neighbours 9 Ta at 2.71–2.94 Å
Volume 136.0 Å³ per formula unit, formation energy -156 kJ/mol

### Li2AlFeO4
Space group P2_1/c (No. 14), 32 atoms in the conventional cell
Cell: a = 5.039 Å, b = 10.724 Å, c = 8.075 Å, β = 128.36 °
Li ×4 at 0.1763 0.1658 0.4912; neighbours 4 O at 1.93–2.01 Å
Li ×4 at 0.9634 0.9218 0.2617; neighbours 4 O at 1.94–2.11 Å
Al ×4 at 0.5748 0.5848 0.2553; neighbours 4 O at 1.75 Å
Fe ×4 at 0.6765 0.3328 0.4962; neighbours 4 O at 1.87–1.89 Å
O ×4 at 0.6744 0.6618 0.4809; neighbours 1 Al at 1.77 Å, 1 Fe at 1.89 Å, 2 Li at 1.96–1.99 Å
O ×4 at 0.7586 0.1662 0.4706; neighbours 1 Al at 1.76 Å, 1 Fe at 1.87 Å, 2 Li at 1.94–2.01 Å
O ×4 at 0.5337 0.9287 0.2501; neighbours 1 Al at 1.75 Å, 1 Fe at 1.88 Å, 2 Li at 1.93–2.11 Å
O ×4 at 0.9358 0.5912 0.2663; neighbours 1 Al at 1.77 Å, 1 Fe at 1.87 Å, 2 Li at 1.94–1.96 Å
Volume 85.5 Å³ per formula unit, formation energy -1923 kJ/mol

### MgV2O4
Space group Ama2 (No. 40), 28 atoms in the conventional cell
Cell: a = 9.717 Å, b = 9.559 Å, c = 2.870 Å
Mg ×4 at 0.2500 0.3853 0.0065; neighbours 6 O at 2.03–2.26 Å
V ×8 at 0.9278 0.3684 0.4987; neighbours 6 O at 1.95–2.07 Å, 2 V at 2.87 Å
O ×8 at 0.6153 0.2264 0.9821; neighbours 3 V at 1.99–2.05 Å, 2 Mg at 2.17–2.26 Å
O ×4 at 0.7500 0.4623 0.5143; neighbours 2 V at 1.95 Å, 2 Mg at 2.03–2.06 Å
O ×4 at 0.0000 0.5000 0.0178; neighbours 4 V at 1.99–2.07 Å
Volume 66.7 Å³ per formula unit, formation energy -1808 kJ/mol

### Tl2MgFe2S4
Space group C222 (No. 21), 18 atoms in the conventional cell
Cell: a = 5.387 Å, b = 13.110 Å, c = 5.770 Å
Mg ×2 at 0.5000 0.5000 0.5000; neighbours 4 S at 2.45 Å
Tl ×4 at 0.2500 0.2500 0.2467; neighbours 8 S at 3.30–3.56 Å
Fe ×2 at 0.5000 0.5000 0.0000; neighbours 4 S at 2.34 Å
Fe ×2 at 0.0000 0.5000 0.0000; neighbours 4 S at 2.35 Å
S ×8 at 0.7482 0.3962 0.2337; neighbours 2 Fe at 2.34 Å, 1 Mg at 2.45 Å, 4 Tl at 3.30–3.56 Å
Volume 203.7 Å³ per formula unit, formation energy -555 kJ/mol

### YPdAl
Space group Pnma (No. 62), 12 atoms in the conventional cell
Cell: a = 6.871 Å, b = 4.425 Å, c = 7.685 Å
Y ×4 at 0.5295 0.7500 0.3179; neighbours 6 Pd at 2.84–3.75 Å, 6 Al at 3.05–3.26 Å, 6 Y at 3.59–4.43 Å
Al ×4 at 0.6480 0.7500 0.9354; neighbours 4 Pd at 2.59–2.66 Å, 6 Y at 3.05–3.26 Å
Pd ×4 at 0.7756 0.7500 0.6148; neighbours 4 Al at 2.59–2.66 Å, 6 Y at 2.84–3.75 Å
Volume 58.4 Å³ per formula unit, formation energy -266 kJ/mol

### Ni35FeS32
Space group I222 (No. 23), 136 atoms in the conventional cell
Cell: a = 9.266 Å, b = 11.157 Å, c = 18.747 Å
Fe ×2 at 0.0000 0.0000 0.0000; neighbours 4 S at 2.16 Å
Ni ×8 at 0.3742 0.5880 0.8130; neighbours 5 S at 2.26–2.32 Å
Ni ×8 at 0.8750 0.0878 0.8124; neighbours 5 S at 2.26–2.32 Å
Ni ×8 at 0.5003 0.2360 0.7502; neighbours 4 S at 2.23 Å
Ni ×8 at 0.2501 0.2495 0.8644; neighbours 4 S at 2.17 Å
Ni ×4 at 0.7763 0.5000 0.5000; neighbours 4 S at 2.24–2.26 Å
Ni ×4 at 0.2781 0.0000 0.5000; neighbours 4 S at 2.25–2.27 Å
Ni ×4 at 0.0000 0.5000 0.8923; neighbours 4 S at 2.21–2.26 Å
Ni ×4 at 0.5000 0.0000 0.8923; neighbours 4 S at 2.21–2.25 Å
Ni ×4 at 0.0000 0.5000 0.7499; neighbours 4 S at 2.22 Å
Ni ×2 at 0.0000 0.0000 0.5000; neighbours 4 S at 2.19 Å
Ni ×8 at 0.1273 0.6829 0.9387; neighbours 5 S at 2.25–2.35 Å
Ni ×8 at 0.6263 0.1835 0.9390; neighbours 5 S at 2.23–2.40 Å
S ×8 at 0.1334 0.6171 0.8197; neighbours 5 Ni at 2.22–2.35 Å
S ×8 at 0.6340 0.1170 0.8200; neighbours 5 Ni at 2.23–2.35 Å
S ×8 at 0.3808 0.3800 0.8076; neighbours 5 Ni at 2.17–2.32 Å
S ×8 at 0.8803 0.8804 0.8069; neighbours 5 Ni at 2.17–2.32 Å
S ×8 at 0.6186 0.8486 0.9407; neighbours 5 Ni at 2.17–2.30 Å
S ×8 at 0.1182 0.3477 0.9406; neighbours 5 Ni at 2.18–2.30 Å
S ×8 at 0.3678 0.6167 0.9322; neighbours 5 Ni at 2.19–2.35 Å
S ×8 at 0.8712 0.1153 0.9324; neighbours 1 Fe at 2.16 Å, 4 Ni at 2.25–2.40 Å
Volume 969.0 Å³ per formula unit, formation energy -3071 kJ/mol

### Ba2ErCl7
Space group P2_1/c (No. 14), 40 atoms in the conventional cell
Cell: a = 6.754 Å, b = 15.406 Å, c = 10.432 Å, β = 90.59 °
Ba ×4 at 0.7647 0.4390 0.1761; neighbours 10 Cl at 3.06–3.97 Å
Ba ×4 at 0.2361 0.2794 0.4505; neighbours 10 Cl at 3.06–3.95 Å
Er ×4 at 0.7177 0.3733 0.7173; neighbours 7 Cl at 2.64–2.76 Å
Cl ×4 at 0.5001 0.2724 0.2040; neighbours 1 Er at 2.69 Å, 3 Ba at 3.14–3.27 Å
Cl ×4 at 0.5016 0.6039 0.0714; neighbours 1 Er at 2.69 Å, 3 Ba at 3.20–3.28 Å
Cl ×4 at 0.3701 0.0699 0.1217; neighbours 1 Er at 2.69 Å, 2 Ba at 3.06 Å
Cl ×4 at 0.2087 0.8598 0.0307; neighbours 1 Er at 2.65 Å, 3 Ba at 3.26–3.95 Å
Cl ×4 at 0.0106 0.7426 0.8025; neighbours 1 Er at 2.73 Å, 3 Ba at 3.13–3.19 Å
Cl ×4 at 0.7943 0.5413 0.7132; neighbours 1 Er at 2.64 Å, 3 Ba at 3.20–3.97 Å
Cl ×4 at 0.9875 0.1049 0.4146; neighbours 1 Er at 2.76 Å, 3 Ba at 3.19 Å
Volume 271.4 Å³ per formula unit, formation energy -2768 kJ/mol

### BaAl2C2O11
Space group Pnma (No. 62), 64 atoms in the conventional cell
Cell: a = 16.751 Å, b = 6.194 Å, c = 9.040 Å
Ba ×4 at 0.4135 0.2500 0.9841; neighbours 11 O at 2.62–3.59 Å
Al ×8 at 0.2160 0.5421 0.2013; neighbours 6 O at 1.75–2.03 Å
C ×4 at 0.3566 0.7500 0.1041; neighbours 3 O at 1.25–1.30 Å
C ×4 at 0.4209 0.7500 0.7592; neighbours 3 O at 1.23–1.32 Å
O ×8 at 0.3187 0.5694 0.1208; neighbours 1 C at 1.30 Å, 1 Al at 1.87 Å, 1 Ba at 2.82 Å
O ×4 at 0.4285 0.7500 0.0671; neighbours 1 C at 1.25 Å, 3 Ba at 2.69–3.20 Å
O ×8 at 0.3813 0.5665 0.7541; neighbours 1 C at 1.32 Å, 1 Al at 1.83 Å, 1 Ba at 2.91 Å
O ×4 at 0.4938 0.7500 0.7761; neighbours 1 C at 1.23 Å, 1 Ba at 2.67 Å
O ×4 at 0.2195 0.7500 0.3319; neighbours 2 Al at 1.75 Å, 1 Ba at 2.62 Å
O ×4 at 0.2329 0.2500 0.1193; neighbours 1 O at 1.37 Å, 2 Al at 1.98 Å, 1 Ba at 3.26 Å
O ×4 at 0.1800 0.7500 0.0600; neighbours 2 Al at 1.91 Å
O ×4 at 0.2602 0.2500 0.2623; neighbours 1 O at 1.37 Å, 2 Al at 2.03 Å, 1 Ba at 3.59 Å
O ×4 at 0.4834 0.7500 0.3742
Volume 234.5 Å³ per formula unit, formation energy -2614 kJ/mol